## Mixtures of solids and their lowest-energy products at 0 K (calculated, machine-learned potential)

SmN + Sr: no products of lower energy found
PrBr3 + 3 Na = Pr + 3 NaBr   -52 ± 3 kcal/mol
TlI + Ni: no products of lower energy found


2 CuO + Er2O3 -> Cu2Er2O5
Formation energies (kJ/mol): CuO -155.3; Er2O3 -1899.4; Cu2Er2O5 -2216.9.
ΔE = 1×(-2216.9) − 2×(-155.3) − 1×(-1899.4) ≈ -7 ± 14 kJ/mol

ThCl4 + 2 Sr -> Th + 2 SrCl2
Formation energies (kJ/mol): ThCl4 -1201; Sr 0; Th 0; SrCl2 -837.
ΔE = 1×(0) + 2×(-837) − 1×(-1201) − 2×(0) = -473 ± 13 kJ/mol

MgI2 + AsI3: no products of lower energy found

3 YbBr3 + Ac -> AcBr3 + 3 YbBr2
Formation energies (kJ/mol): YbBr3 -751.3; Ac 0.0; AcBr3 -920.4; YbBr2 -647.5.
ΔE = 1×(-920.4) + 3×(-647.5) − 3×(-751.3) − 1×(0.0) ≈ -609 ± 20 kJ/mol

IrSe2 + Pr2Se3: no products of lower energy found

PdS2 + MoS2: no products of lower energy found